# Relaxed crystal structures (computed, ±1.2 kcal/mol per atom)

C11H33GeSi4
Space group P-1 (No. 2), 98 atoms in the conventional cell
Cell: a = 9.029 Å, b = 9.038 Å, c = 13.445 Å, α = 103.04 °, β = 91.97 °, γ = 114.34 °
Si ×2 at 0.4765 0.0525 0.9312
Si ×2 at 0.0722 0.6201 0.8130
Si ×2 at 0.2031 0.9854 0.6847
Si ×2 at 0.4516 0.7307 0.6700
Ge ×2 at 0.3027 0.8445 0.7803
H ×2 at 0.7591 0.2823 0.9453
H ×2 at 0.7398 0.0928 0.8604
H ×2 at 0.6515 0.2143 0.8192
H ×2 at 0.3609 0.2557 0.9160
H ×2 at 0.2640 0.1394 0.0028
H ×2 at 0.4623 0.3064 0.0420
H ×2 at 0.0351 0.3674 0.8725
H ×2 at 0.1878 0.4119 0.7909
H ×2 at 0.2345 0.5296 0.9208
H ×2 at 0.8801 0.5836 0.6626
H ×2 at 0.9707 0.4425 0.6316
H ×2 at 0.8105 0.4016 0.7083
H ×2 at 0.0466 0.7777 0.9856
H ×2 at 0.9267 0.7896 0.8841
H ×2 at 0.8577 0.6048 0.9269
H ×2 at 0.0725 0.9180 0.5051
H ×2 at 0.2184 0.8360 0.5073
H ×2 at 0.0243 0.7315 0.5444
H ×2 at 0.9240 0.9001 0.7346
H ×2 at 0.0642 0.0884 0.8235
H ×2 at 0.9903 0.0931 0.7013
H ×2 at 0.4222 0.2775 0.7592
H ×2 at 0.4732 0.1765 0.6465
H ×2 at 0.3264 0.2562 0.6368
H ×2 at 0.6599 0.8376 0.5568
H ×2 at 0.5158 0.9224 0.5546
H ×2 at 0.6738 0.0046 0.6605
H ×2 at 0.6744 0.7688 0.8012
H ×2 at 0.5069 0.5701 0.7823
H ×2 at 0.6436 0.6043 0.6906
H ×2 at 0.2259 0.4422 0.6014
H ×2 at 0.2229 0.5734 0.5229
H ×2 at 0.3696 0.4906 0.5141
C ×2 at 0.6762 0.1717 0.8852
C ×2 at 0.3821 0.2024 0.9773
C ×2 at 0.1388 0.4690 0.8539
C ×2 at 0.9197 0.5010 0.6924
C ×2 at 0.9667 0.7059 0.9123
C ×2 at 0.1224 0.8550 0.5477
C ×2 at 0.0296 0.0204 0.7419
C ×2 at 0.3721 0.1932 0.6819
C ×2 at 0.5880 0.8891 0.6047
C ×2 at 0.5814 0.6626 0.7431
C ×2 at 0.3033 0.5417 0.5676
Volume 481.8 Å³ per formula unit, formation energy -226 kcal/mol

K2GeC6O13
Space group Cc (No. 9), 176 atoms in the conventional cell
Cell: a = 10.116 Å, b = 17.225 Å, c = 15.280 Å, β = 104.30 °
K ×4 at 0.9381 0.7181 0.1126
K ×4 at 0.0618 0.7181 0.3874
K ×4 at 0.2963 0.3800 0.4491
K ×4 at 0.7034 0.3798 0.0509
Ge ×4 at 0.9999 0.3590 0.2499
Ge ×4 at 1.0000 0.0669 0.2501
C ×4 at 0.0400 0.9175 0.2134
C ×4 at 0.9599 0.9174 0.2867
C ×4 at 0.7209 0.6572 0.2624
C ×4 at 0.2790 0.6572 0.2377
C ×4 at 0.7390 0.6175 0.3547
C ×4 at 0.2610 0.6175 0.1455
C ×4 at 0.0495 0.5089 0.2974
C ×4 at 0.9501 0.5089 0.2023
C ×4 at 0.8730 0.3153 0.3766
C ×4 at 0.1267 0.3152 0.1233
C ×4 at 0.0123 0.2732 0.3984
C ×4 at 0.9875 0.2732 0.1016
O ×4 at 0.5826 0.4866 0.1987
O ×4 at 0.4174 0.4866 0.3014
O ×4 at 0.0584 0.8589 0.1740
O ×4 at 0.9413 0.8589 0.3260
O ×4 at 0.1054 0.1396 0.2059
O ×4 at 0.8946 0.1396 0.2942
O ×4 at 0.8067 0.7006 0.2476
O ×4 at 0.1933 0.7006 0.2525
O ×4 at 0.6369 0.5726 0.3592
O ×4 at 0.3631 0.5727 0.1409
O ×4 at 0.8379 0.6294 0.4167
O ×4 at 0.1620 0.6293 0.0835
O ×4 at 0.0852 0.4386 0.3271
O ×4 at 0.9146 0.4386 0.1727
O ×4 at 0.0881 0.5679 0.3381
O ×4 at 0.9113 0.5678 0.1616
O ×4 at 0.8511 0.3553 0.3021
O ×4 at 0.1487 0.3552 0.1977
O ×4 at 0.7975 0.3106 0.4267
O ×4 at 0.2023 0.3104 0.0732
O ×4 at 0.0835 0.2868 0.3392
O ×4 at 0.9163 0.2867 0.1608
O ×4 at 0.0509 0.2341 0.4657
O ×4 at 0.9489 0.2340 0.0344
O ×4 at 0.5436 0.5271 0.0040
O ×4 at 0.4589 0.5257 0.4963
Volume 322.5 Å³ per formula unit, formation energy -735 kcal/mol

* * *

# Relaxed crystal structures (±0.05 eV/atom)

### K3GeCPO7
Space group P-1 (No. 2), 26 atoms in the conventional cell
Cell: a = 6.030 Å, b = 7.809 Å, c = 9.059 Å, α = 84.05 °, β = 85.83 °, γ = 89.97 °
K ×2 at 0.8308 0.8444 0.9264; neighbours 9 O at 2.71–3.22 Å
K ×2 at 0.3513 0.0552 0.6789; neighbours 7 O at 2.56–3.47 Å
K ×2 at 0.3380 0.5837 0.7482; neighbours 7 O at 2.68–3.25 Å
Ge ×2 at 0.7944 0.3391 0.6368; neighbours 3 O at 1.89–1.93 Å
P ×2 at 0.8628 0.7302 0.6056; neighbours 4 O at 1.50–1.59 Å
C ×2 at 0.6814 0.2211 0.9252; neighbours 3 O at 1.26–1.34 Å
O ×2 at 0.2962 0.8540 0.9465; neighbours 1 C at 1.26 Å, 5 K at 2.75–3.22 Å
O ×2 at 0.8587 0.2206 0.8265; neighbours 1 C at 1.34 Å, 1 Ge at 1.93 Å, 3 K at 2.98–3.47 Å
O ×2 at 0.5049 0.2927 0.8837; neighbours 1 C at 1.27 Å, 3 K at 2.70–2.95 Å
O ×2 at 0.0543 0.8288 0.6525; neighbours 1 P at 1.50 Å, 3 K at 2.56–2.75 Å
O ×2 at 0.8542 0.5521 0.7080; neighbours 1 P at 1.59 Å, 1 Ge at 1.89 Å, 3 K at 2.98–3.17 Å
O ×2 at 0.6401 0.8157 0.6216; neighbours 1 P at 1.50 Å, 4 K at 2.62–3.10 Å
O ×2 at 0.0944 0.3162 0.5601; neighbours 1 P at 1.58 Å, 1 Ge at 1.91 Å, 2 K at 2.74–3.25 Å
Volume 211.6 Å³ per formula unit, formation energy -2.136 eV/atom

### LiGeCPO7
Space group P2_1 (No. 4), 22 atoms in the conventional cell
Cell: a = 4.979 Å, b = 6.119 Å, c = 8.664 Å, β = 92.89 °
Li ×2 at 0.2228 0.4679 0.8306; neighbours 3 O at 1.87–1.94 Å
Ge ×2 at 0.7832 0.2555 0.6584; neighbours 6 O at 1.82–1.92 Å
P ×2 at 0.7287 0.7593 0.5683; neighbours 4 O at 1.51–1.54 Å
C ×2 at 0.7067 0.2460 0.9233; neighbours 3 O at 1.22–1.33 Å
O ×2 at 0.3378 0.7147 0.9418; neighbours 1 C at 1.22 Å, 1 Li at 1.87 Å
O ×2 at 0.9453 0.2564 0.8638; neighbours 1 C at 1.32 Å, 1 Ge at 1.92 Å, 1 Li at 1.93 Å
O ×2 at 0.5196 0.2664 0.8091; neighbours 1 C at 1.33 Å, 1 Ge at 1.90 Å, 1 Li at 1.94 Å
O ×2 at 0.7923 0.9558 0.6695; neighbours 1 P at 1.51 Å, 1 Ge at 1.84 Å
O ×2 at 0.8043 0.5617 0.6675; neighbours 1 P at 1.52 Å, 1 Ge at 1.88 Å
O ×2 at 0.1191 0.2644 0.5805; neighbours 1 P at 1.53 Å, 1 Ge at 1.84 Å
O ×2 at 0.4257 0.7541 0.5208; neighbours 1 P at 1.54 Å, 1 Ge at 1.82 Å
Volume 131.8 Å³ per formula unit, formation energy -2.067 eV/atom

### Lu5Ge3C
Space group P6_3/mcm (No. 193), 18 atoms in the conventional cell
Cell: a = 8.219 Å, c = 6.260 Å
Lu ×4 at 0.3333 0.6667 0.0000; neighbours 6 Ge at 2.94 Å, 8 Lu at 3.13–3.65 Å
Lu ×6 at 0.7782 0.0000 0.7500; neighbours 2 C at 2.40 Å, 5 Ge at 2.92–3.49 Å, 10 Lu at 3.16–3.65 Å
Ge ×6 at 0.4094 0.0000 0.7500; neighbours 9 Lu at 2.92–3.49 Å
C ×2 at 0.0000 0.0000 0.0000; neighbours 6 Lu at 2.40 Å
Volume 183.1 Å³ per formula unit, formation energy -0.849 eV/atom
Same arrangement of atoms: Ho5BSi3, Tm5Si3C, Ca5CuPb3, La5Pb3C

### Mo5Ge3C
Space group P6_3/mcm (No. 193), 18 atoms in the conventional cell
Cell: a = 7.402 Å, c = 5.277 Å
Ge ×6 at 0.0000 0.5965 0.2500; neighbours 9 Mo at 2.59–2.94 Å
Mo ×4 at 0.3333 0.6667 0.5000; neighbours 6 Ge at 2.61 Å, 8 Mo at 2.64–3.22 Å
Mo ×6 at 0.0000 0.2279 0.2500; neighbours 2 C at 2.14 Å, 5 Ge at 2.59–2.94 Å, 10 Mo at 2.92–3.22 Å
C ×2 at 0.0000 0.0000 0.0000; neighbours 6 Mo at 2.14 Å
Volume 125.2 Å³ per formula unit, formation energy -0.132 eV/atom
Same arrangement of atoms: Hf5Al3C, Zr5SiSb3, La5Sn3C, Zr5Sb3P